Relaxed crystal structures (computed, ±6 kJ/mol per atom)

### CsVN2O8
Space group P2_12_12_1 (No. 19), 48 atoms in the conventional cell
Cell: a = 6.521 Å, b = 7.659 Å, c = 14.880 Å
Cs ×4 at 0.7518 0.6473 0.3437; neighbours 13 O at 3.04–4.00 Å
V ×4 at 0.3587 0.3163 0.4750; neighbours 5 O at 1.58–2.02 Å
N ×4 at 0.1307 0.6236 0.1609; neighbours 3 O at 1.22–1.31 Å
N ×4 at 0.3731 0.9840 0.3882; neighbours 3 O at 1.22–1.31 Å
O ×4 at 0.3101 0.4790 0.4130; neighbours 1 V at 1.58 Å, 2 Cs at 3.32–4.00 Å
O ×4 at 0.6187 0.3014 0.4812; neighbours 2 V at 1.70–1.92 Å, 1 Cs at 3.46 Å
O ×4 at 0.8281 0.0378 0.4134; neighbours 1 N at 1.31 Å, 1 V at 2.01 Å, 1 Cs at 3.20 Å
O ×4 at 0.0792 0.7770 0.1542; neighbours 1 N at 1.23 Å, 2 Cs at 3.04–3.67 Å
O ×4 at 0.1451 0.5430 0.2313; neighbours 1 N at 1.22 Å, 2 Cs at 3.16–3.30 Å
O ×4 at 0.6652 0.6485 0.1290; neighbours 1 N at 1.31 Å, 1 V at 2.02 Å, 1 Cs at 3.24 Å
O ×4 at 0.4152 0.9421 0.4657; neighbours 1 N at 1.23 Å, 2 Cs at 3.11–3.63 Å
O ×4 at 0.3648 0.8830 0.3246; neighbours 1 N at 1.22 Å, 2 Cs at 3.12–3.31 Å
Volume 185.8 Å³ per formula unit, formation energy -1367 kJ/mol

### Li2Zr2O5
Space group C2/c (No. 15), 36 atoms in the conventional cell
Cell: a = 9.101 Å, b = 6.480 Å, c = 7.544 Å, β = 114.10 °
Li ×8 at 0.4855 0.3009 0.0439; neighbours 4 O at 1.99–2.09 Å
Zr ×8 at 0.2516 0.9702 0.8793; neighbours 6 O at 2.03–2.16 Å
O ×4 at 0.2500 0.7500 0.5000; neighbours 2 Zr at 2.03 Å, 2 Li at 2.06 Å
O ×8 at 0.7796 0.1459 0.8704; neighbours 1 Li at 1.99 Å, 3 Zr at 2.12–2.16 Å
O ×4 at 0.5000 0.4756 0.7500; neighbours 2 Li at 2.09 Å, 2 Zr at 2.09 Å
O ×4 at 0.5000 0.0000 0.0000; neighbours 2 Li at 1.99 Å, 2 Zr at 2.07 Å
Volume 101.5 Å³ per formula unit, formation energy -2769 kJ/mol

### Li3FeOF3
Space group Imma (No. 74), 32 atoms in the conventional cell
Cell: a = 5.813 Å, b = 8.414 Å, c = 5.802 Å
Li ×4 at 0.0000 0.5000 0.0000; neighbours 4 F at 2.05 Å, 2 O at 2.11 Å
Li ×4 at 0.5000 0.5000 0.0000; neighbours 6 F at 2.05–2.11 Å
Li ×4 at 0.7500 0.7500 0.7500; neighbours 4 F at 1.94–2.02 Å, 2 O at 2.18 Å
Fe ×4 at 0.2500 0.2500 0.7500; neighbours 2 O at 1.93 Å, 4 F at 2.17 Å
O ×4 at 0.0000 0.7500 0.0298; neighbours 2 Fe at 1.93 Å, 4 Li at 2.11–2.18 Å
F ×4 at 0.0000 0.2500 0.4715; neighbours 4 Li at 1.94–2.11 Å, 2 Fe at 2.17 Å
F ×8 at 0.7500 0.5098 0.7500; neighbours 5 Li at 2.02–2.05 Å, 1 Fe at 2.19 Å
Volume 70.9 Å³ per formula unit, formation energy -2031 kJ/mol

### PuAl4
Space group Imma (No. 74), 20 atoms in the conventional cell
Cell: a = 4.397 Å, b = 6.176 Å, c = 13.679 Å
Pu ×4 at 0.5000 0.2500 0.1117; neighbours 13 Al at 3.02–3.10 Å, 6 Pu at 4.34–4.40 Å
Al ×4 at 0.0000 0.7500 0.3876; neighbours 6 Al at 2.85–2.93 Å, 3 Pu at 3.07–3.09 Å
Al ×4 at 0.0000 0.0000 0.0000; neighbours 2 Al at 2.72 Å, 4 Pu at 3.09 Å
Al ×8 at 0.5000 0.5255 0.3014; neighbours 7 Al at 2.61–2.93 Å, 3 Pu at 3.02–3.10 Å
Volume 92.9 Å³ per formula unit, formation energy -172 kJ/mol

### Mo3Co2
Space group R-3m (No. 166), 15 atoms in the conventional cell
Cell: a = 4.251 Å, c = 13.160 Å
Co ×6 at 0.6667 0.3333 0.6305; neighbours 11 Mo at 2.58–3.01 Å, 3 Co at 2.63 Å
Mo ×3 at 0.0000 0.0000 0.5000; neighbours 6 Mo at 2.62 Å, 8 Co at 2.67–3.00 Å
Mo ×6 at 0.6667 0.3333 0.4294; neighbours 7 Mo at 2.53–3.08 Å, 7 Co at 2.58–3.01 Å
Volume 68.7 Å³ per formula unit, formation energy 89 kJ/mol

### Pr31Ni64
Space group R3m (No. 160), 285 atoms in the conventional cell
Cell: a = 10.258 Å, c = 50.298 Å
Pr ×9 at 0.4996 0.9992 0.0003; neighbours 12 Ni at 3.00–3.02 Å, 6 Pr at 3.14–5.07 Å
Pr ×9 at 0.8239 0.6479 0.1689; neighbours 12 Ni at 2.82–3.20 Å, 8 Pr at 3.25–4.88 Å
Pr ×9 at 0.9928 0.4964 0.2477; neighbours 12 Ni at 2.91–3.14 Å, 8 Pr at 3.13–5.02 Å
Pr ×9 at 0.6528 0.8264 0.0831; neighbours 12 Ni at 2.90–3.13 Å, 8 Pr at 3.14–5.07 Å
Pr ×9 at 0.6649 0.8324 0.2711; neighbours 12 Ni at 2.93–3.03 Å, 4 Pr at 3.15–3.21 Å
Pr ×9 at 0.3281 0.1640 0.1043; neighbours 12 Ni at 2.92–3.04 Å, 7 Pr at 3.18–5.05 Å
Pr ×3 at 0.0000 0.0000 0.1861; neighbours 12 Ni at 2.90–3.04 Å, 7 Pr at 3.18–5.04 Å
Pr ×3 at 0.6667 0.3333 0.0210; neighbours 12 Ni at 3.00 Å, 4 Pr at 3.15–3.17 Å
Pr ×9 at 0.0695 0.5347 0.1831; neighbours 12 Ni at 2.78–3.59 Å, 6 Pr at 3.32–4.06 Å
Pr ×9 at 0.6681 0.8340 0.0207; neighbours 12 Ni at 3.00–3.03 Å, 4 Pr at 3.13 Å
Pr ×3 at 0.6667 0.3333 0.2713; neighbours 12 Ni at 2.99–3.04 Å, 4 Pr at 3.13 Å
Pr ×3 at 0.3333 0.6667 0.1175; neighbours 12 Ni at 2.79–3.58 Å, 6 Pr at 3.33–4.04 Å
Pr ×3 at 0.0000 0.0000 0.2493; neighbours 12 Ni at 2.99–3.04 Å, 4 Pr at 3.17 Å
Pr ×3 at 0.6667 0.3333 0.0840; neighbours 12 Ni at 2.98–3.02 Å, 4 Pr at 3.17 Å
Pr ×3 at 0.0000 0.0000 0.0001; neighbours 12 Ni at 3.01 Å, 4 Pr at 3.13 Å
Ni ×18 at 0.0003 0.7500 0.2187; neighbours 6 Ni at 2.55–2.58 Å, 6 Pr at 2.95–3.19 Å
Ni ×18 at 0.6667 0.0833 0.0522; neighbours 6 Ni at 2.56–2.58 Å, 6 Pr at 3.00–3.02 Å
Ni ×9 at 0.1667 0.0834 0.3020; neighbours 6 Ni at 2.56 Å, 6 Pr at 3.01–3.04 Å
Ni ×9 at 0.8335 0.4168 0.1355; neighbours 6 Ni at 2.55–2.59 Å, 6 Pr at 2.95–3.18 Å
Ni ×9 at 0.8334 0.1666 0.2604; neighbours 6 Ni at 2.56–2.59 Å, 6 Pr at 3.00–3.02 Å
Ni ×9 at 0.5000 0.5000 0.0939; neighbours 6 Ni at 2.56 Å, 6 Pr at 2.95–3.19 Å
Ni ×9 at 0.5013 0.2507 0.2184; neighbours 6 Ni at 2.52–2.59 Å, 6 Pr at 2.82–3.59 Å
Ni ×9 at 0.1687 0.5844 0.0525; neighbours 6 Ni at 2.53–2.58 Å, 6 Pr at 2.90–3.58 Å
Ni ×3 at 0.6667 0.3333 0.1776; neighbours 6 Ni at 2.52–2.59 Å, 6 Pr at 2.83–3.59 Å
Ni ×3 at 0.3333 0.6667 0.0105; neighbours 6 Ni at 2.57 Å, 6 Pr at 3.00–3.02 Å
Ni ×9 at 0.1659 0.5829 0.3021; neighbours 6 Ni at 2.54–2.58 Å, 6 Pr at 2.99–3.14 Å
Ni ×9 at 0.8358 0.9179 0.1351; neighbours 6 Ni at 2.51–2.57 Å, 6 Pr at 2.95–3.20 Å
Ni ×3 at 0.3333 0.6667 0.2612; neighbours 6 Ni at 2.53 Å, 6 Pr at 2.99–3.10 Å
Ni ×3 at 0.0000 0.0000 0.0932; neighbours 6 Ni at 2.54–2.57 Å, 6 Pr at 2.97–3.13 Å
Ni ×18 at 0.6661 0.0832 0.3019; neighbours 6 Ni at 2.55–2.57 Å, 6 Pr at 2.99–3.09 Å
Ni ×18 at 0.3297 0.4063 0.1349; neighbours 6 Ni at 2.51–2.71 Å, 5 Pr at 2.78–3.02 Å
Ni ×9 at 0.5012 0.7506 0.2206; neighbours 6 Ni at 2.53–2.71 Å, 5 Pr at 2.79–2.95 Å
Ni ×9 at 0.1665 0.0832 0.0521; neighbours 6 Ni at 2.54–2.57 Å, 6 Pr at 2.99–3.09 Å
Ni ×9 at 0.1611 0.8389 0.1766; neighbours 6 Ni at 2.51–2.71 Å, 5 Pr at 2.79–3.03 Å
Ni ×9 at 0.8334 0.1666 0.0104; neighbours 6 Ni at 2.56 Å, 6 Pr at 3.00 Å
Volume 1527.8 Å³ per formula unit, formation energy -3343 kJ/mol

### Tl2Ba2Zn3Fe4O12
Space group C2/m (No. 12), 46 atoms in the conventional cell
Cell: a = 39.908 Å, b = 3.343 Å, c = 4.979 Å, β = 96.07 °
Ba ×4 at 0.6703 0.0000 0.6462; neighbours 8 O at 2.52–3.44 Å
Tl ×4 at 0.7308 0.0000 0.2197; neighbours 3 O at 2.32–2.49 Å
Zn ×4 at 0.5794 0.0000 0.5505; neighbours 4 O at 1.99–2.05 Å
Zn ×2 at 0.5000 0.5000 0.5000; neighbours 6 O at 2.00–2.23 Å
Fe ×4 at 0.5389 0.0000 0.0124; neighbours 4 O at 1.86–1.94 Å
Fe ×4 at 0.8899 0.0000 0.9068; neighbours 4 O at 1.74–1.99 Å
O ×4 at 0.9134 0.5000 0.0353; neighbours 3 Fe at 1.94–1.99 Å, 1 Zn at 2.05 Å
O ×4 at 0.5289 0.5000 0.8545; neighbours 2 Fe at 1.87 Å, 1 Zn at 2.00 Å
O ×4 at 0.7150 0.5000 0.5563; neighbours 3 Tl at 2.32–2.49 Å, 2 Ba at 2.52 Å
O ×4 at 0.9678 0.5000 0.6240; neighbours 1 Fe at 1.86 Å, 3 Zn at 1.99–2.23 Å
O ×4 at 0.6034 0.5000 0.4680; neighbours 1 Fe at 1.91 Å, 2 Zn at 1.99 Å, 2 Ba at 3.19 Å
O ×4 at 0.8473 0.0000 0.9558; neighbours 1 Fe at 1.74 Å, 4 Ba at 2.74–3.44 Å
Volume 330.2 Å³ per formula unit, formation energy -3709 kJ/mol

### SrMg14HfO16
Space group P4/mmm (No. 123), 32 atoms in the conventional cell
Cell: a = 8.618 Å, c = 4.356 Å
Sr ×1 at 0.5000 0.5000 0.0000; neighbours 6 O at 2.18–2.33 Å
Hf ×1 at 0.0000 0.0000 0.0000; neighbours 6 O at 2.18–2.22 Å
Mg ×2 at 0.5000 0.0000 0.0000; neighbours 6 O at 1.98–2.18 Å
Mg ×4 at 0.5000 0.7591 0.5000; neighbours 6 O at 2.08–2.23 Å
Mg ×4 at 0.0000 0.7446 0.5000; neighbours 6 O at 2.11–2.20 Å
Mg ×4 at 0.7513 0.7513 0.0000; neighbours 6 O at 2.14–2.18 Å
O ×4 at 0.7706 0.5000 0.0000; neighbours 5 Mg at 1.98–2.18 Å, 1 Sr at 2.33 Å
O ×4 at 0.7429 0.0000 0.0000; neighbours 5 Mg at 2.09–2.18 Å, 1 Hf at 2.22 Å
O ×4 at 0.7498 0.7498 0.5000; neighbours 6 Mg at 2.15–2.18 Å
O ×1 at 0.5000 0.5000 0.5000; neighbours 2 Sr at 2.18 Å, 4 Mg at 2.23 Å
O ×2 at 0.5000 0.0000 0.5000; neighbours 6 Mg at 2.08–2.18 Å
O ×1 at 0.0000 0.0000 0.5000; neighbours 2 Hf at 2.18 Å, 4 Mg at 2.20 Å
Volume 323.6 Å³ per formula unit, formation energy -8874 kJ/mol